## Crystal structures (computed, from a machine-learned potential, ±0.03 eV per atom)

Cs2NaMnF6
Space group I4/mmm (No. 139), 20 atoms in the conventional cell
Cell: a = 6.072 Å, c = 8.817 Å
Cs ×4 at 0.0000 0.5000 0.2500; neighbours 12 F at 3.04–3.09 Å
Na ×2 at 0.0000 0.0000 0.5000; neighbours 6 F at 2.30–2.42 Å
Mn ×2 at 0.0000 0.0000 0.0000; neighbours 6 F at 1.87–2.11 Å
F ×8 at 0.7180 0.7180 0.5000; neighbours 1 Mn at 1.87 Å, 1 Na at 2.42 Å, 4 Cs at 3.09 Å
F ×4 at 0.0000 0.0000 0.2388; neighbours 1 Mn at 2.11 Å, 1 Na at 2.30 Å, 4 Cs at 3.04 Å
Volume 162.5 Å³ per formula unit, formation energy -30.04 eV per formula unit
Same arrangement of atoms: Sr2FeTiO6, Rb2KRuF6, Sr2InReO6, K2NaRuF6

CsMnTiOF5
Space group Ima2 (No. 46), 36 atoms in the conventional cell
Cell: a = 7.446 Å, b = 10.452 Å, c = 7.462 Å
Cs ×4 at 0.7500 0.1155 0.5088; neighbours 13 F at 3.12–3.91 Å, 3 O at 3.44–3.86 Å
Ti ×4 at 0.2500 0.2550 0.7733; neighbours 2 O at 1.69–2.12 Å, 4 F at 1.93 Å
Mn ×4 at 0.0000 0.5000 0.4962; neighbours 6 F at 2.06–2.13 Å
O ×4 at 0.2500 0.2862 0.9952; neighbours 2 Ti at 1.69–2.12 Å, 3 Cs at 3.44–3.86 Å
F ×4 at 0.2500 0.5835 0.4927; neighbours 2 Mn at 2.06 Å, 3 Cs at 3.15–3.87 Å
F ×8 at 0.9314 0.6230 0.2796; neighbours 1 Ti at 1.93 Å, 1 Mn at 2.13 Å, 2 Cs at 3.12–3.48 Å
F ×8 at 0.9339 0.6231 0.7123; neighbours 1 Ti at 1.93 Å, 1 Mn at 2.12 Å, 3 Cs at 3.23–3.91 Å
Volume 145.2 Å³ per formula unit, formation energy -29.44 eV per formula unit

Cs4PdMn2F12
Space group I4_1/amd (No. 141), 76 atoms in the conventional cell, origin choice 2
Cell: a = 8.488 Å, c = 18.969 Å
Cs ×16 at 0.2500 0.0102 0.7500; neighbours 12 F at 3.00–3.23 Å
Mn ×8 at 0.5000 0.7500 0.6277; neighbours 6 F at 1.82–2.26 Å
Pd ×4 at 0.0000 0.7500 0.6250; neighbours 4 F at 1.99 Å
F ×16 at 0.2343 0.7500 0.6258; neighbours 1 Pd at 1.99 Å, 1 Mn at 2.26 Å, 4 Cs at 3.20–3.23 Å
F ×16 at 0.2143 0.2500 0.6224; neighbours 1 Mn at 1.82 Å, 4 Cs at 3.17 Å
F ×8 at 0.5000 0.7500 0.7246; neighbours 1 Mn at 1.84 Å, 4 Cs at 3.10 Å
F ×8 at 0.5000 0.7500 0.5308; neighbours 1 Mn at 1.84 Å, 4 Cs at 3.00 Å
Volume 341.7 Å³ per formula unit, formation energy -51.99 eV per formula unit

CsMnVF6
Space group Imma (No. 74), 36 atoms in the conventional cell
Cell: a = 7.442 Å, b = 7.529 Å, c = 10.471 Å
Cs ×4 at 0.5000 0.2500 0.1284; neighbours 18 F at 3.08–3.88 Å
Mn ×4 at 0.2500 0.2500 0.7500; neighbours 6 F at 2.06–2.12 Å
V ×4 at 0.0000 0.0000 0.0000; neighbours 6 F at 1.91–1.97 Å
F ×4 at 0.0000 0.2500 0.0547; neighbours 2 V at 1.97 Å, 3 Cs at 3.32–3.80 Å
F ×4 at 0.0000 0.2500 0.6661; neighbours 2 Mn at 2.06 Å, 3 Cs at 3.08–3.79 Å
F ×16 at 0.8175 0.4597 0.8757; neighbours 1 V at 1.91 Å, 1 Mn at 2.12 Å, 3 Cs at 3.22–3.88 Å
Volume 146.7 Å³ per formula unit, formation energy -28.37 eV per formula unit

CsMoF7
Space group Pa-3 (No. 205), 72 atoms in the conventional cell
Cell: a = 10.442 Å
Cs ×4 at 0.0000 0.5000 0.0000; neighbours 12 F at 3.08 Å
Cs ×4 at 0.0000 0.0000 0.0000; neighbours 14 F at 3.01–3.39 Å
Mo ×8 at 0.7774 0.2226 0.7226; neighbours 7 F at 1.85–1.90 Å
F ×24 at 0.8855 0.3561 0.7674; neighbours 1 Mo at 1.85 Å, 2 Cs at 3.10–3.39 Å
F ×24 at 0.9337 0.1351 0.7542; neighbours 1 Mo at 1.90 Å, 2 Cs at 3.01–3.08 Å
F ×8 at 0.6747 0.3253 0.8253; neighbours 1 Mo at 1.86 Å, 1 Cs at 3.16 Å
Volume 142.3 Å³ per formula unit, formation energy -23.68 eV per formula unit
Same arrangement of atoms: CsWF7, BaTaF7

Cs2NaMoF6
Space group Fm-3m (No. 225), 40 atoms in the conventional cell
Cell: a = 8.774 Å
Cs ×8 at 0.2500 0.7500 0.2500; neighbours 12 F at 3.11 Å
Na ×4 at 0.5000 0.5000 0.5000; neighbours 6 F at 2.33 Å
Mo ×4 at 0.0000 0.5000 0.5000; neighbours 6 F at 2.06 Å
F ×24 at 0.2342 0.5000 0.5000; neighbours 1 Mo at 2.06 Å, 1 Na at 2.33 Å, 4 Cs at 3.11 Å
Volume 168.9 Å³ per formula unit, formation energy -28.89 eV per formula unit
Same arrangement of atoms: Ba2EuBiO6, K2InAuBr6, Cs2RbPrCl6, K2HgScBr6

Cs3Mo2O6F3
Space group P6_3/mmc (No. 194), 28 atoms in the conventional cell
Cell: a = 6.318 Å, c = 15.100 Å
Cs ×4 at 0.3333 0.6667 0.4386; neighbours 9 O at 3.13–3.21 Å, 3 F at 3.61 Å
Cs ×2 at 0.3333 0.6667 0.7500; neighbours 6 O at 3.11 Å, 6 F at 3.18 Å
Mo ×4 at 0.0000 0.0000 0.3594; neighbours 3 O at 1.74 Å, 3 F at 2.18 Å
O ×12 at 0.1457 0.2915 0.5953; neighbours 1 Mo at 1.74 Å, 4 Cs at 3.11–3.21 Å
F ×6 at 0.8701 0.1299 0.7500; neighbours 2 Mo at 2.18 Å, 4 Cs at 3.18–3.61 Å
Volume 261.0 Å³ per formula unit, formation energy -34.82 eV per formula unit

CsMoO2F3
Space group Imma (No. 74), 28 atoms in the conventional cell
Cell: a = 5.528 Å, b = 6.413 Å, c = 14.066 Å
Cs ×4 at 0.0000 0.7500 0.8651; neighbours 6 O at 3.08–3.68 Å, 10 F at 3.10–3.85 Å
Mo ×4 at 0.5000 0.2500 0.8661; neighbours 2 O at 1.69 Å, 4 F at 1.91–2.14 Å
O ×8 at 0.2618 0.2500 0.9418; neighbours 1 Mo at 1.69 Å, 3 Cs at 3.08–3.68 Å
F ×4 at 0.2500 0.2500 0.7500; neighbours 2 Mo at 2.14 Å, 4 Cs at 3.85 Å
F ×8 at 0.5000 0.5406 0.8354; neighbours 1 Mo at 1.91 Å, 3 Cs at 3.10–3.12 Å
Volume 124.7 Å³ per formula unit, formation energy -18.27 eV per formula unit